Relaxed crystal structures (computed, from a machine-learned potential, ±1.2 kcal/mol per atom)

### NiNd2O4
Space group I4/mmm (No. 139), 14 atoms in the conventional cell
Cell: a = 3.807 Å, c = 12.135 Å
Nd ×4 at 0.0000 0.0000 0.6361; neighbours 9 O at 2.25–2.74 Å
Ni ×2 at 0.5000 0.5000 0.5000; neighbours 6 O at 1.90–2.17 Å
O ×4 at 0.0000 0.5000 0.0000; neighbours 2 Ni at 1.90 Å, 4 Nd at 2.52 Å
O ×4 at 0.0000 0.0000 0.8214; neighbours 1 Ni at 2.17 Å, 5 Nd at 2.25–2.74 Å
Volume 87.9 Å³ per formula unit, formation energy -480 kcal/mol
Same arrangement of atoms: CoEu2O4, NiLa2O4, K2CoF4, Cs2TmCl4

### Ni3Nd4O8
Space group I4/mmm (No. 139), 30 atoms in the conventional cell
Cell: a = 3.898 Å, c = 25.007 Å
Nd ×4 at 0.5000 0.5000 0.2011; neighbours 8 O at 2.30–2.70 Å
Nd ×4 at 0.5000 0.5000 0.0661; neighbours 8 O at 2.46–2.56 Å
Ni ×4 at 0.5000 0.5000 0.3750; neighbours 4 O at 1.95 Å
Ni ×2 at 0.0000 0.0000 0.0000; neighbours 4 O at 1.95 Å
O ×4 at 0.0000 0.5000 0.2500; neighbours 4 Nd at 2.30 Å
O ×8 at 0.5000 0.0000 0.3738; neighbours 2 Ni at 1.95 Å, 4 Nd at 2.46–2.70 Å
O ×4 at 0.5000 0.0000 0.5000; neighbours 2 Ni at 1.95 Å, 4 Nd at 2.56 Å
Volume 190.0 Å³ per formula unit, formation energy -956 kcal/mol
Same arrangement of atoms: Ni3La4O8

### NiNd2RuO6
Space group P2_1/c (No. 14), 20 atoms in the conventional cell
Cell: a = 5.363 Å, b = 5.748 Å, c = 9.304 Å, β = 124.97 °
Nd ×4 at 0.2290 0.4302 0.2502; neighbours 9 O at 2.33–3.15 Å
Ni ×2 at 0.5000 0.0000 0.5000; neighbours 6 O at 2.02–2.08 Å
Ru ×2 at 0.0000 0.0000 0.0000; neighbours 6 O at 1.96–2.03 Å
O ×4 at 0.3449 0.0294 0.2456; neighbours 1 Ru at 1.96 Å, 1 Ni at 2.02 Å, 3 Nd at 2.33–3.15 Å
O ×4 at 0.8637 0.7003 0.0512; neighbours 1 Ru at 2.03 Å, 1 Ni at 2.07 Å, 3 Nd at 2.35–2.66 Å
O ×4 at 0.7429 0.1945 0.0491; neighbours 1 Ru at 2.02 Å, 1 Ni at 2.08 Å, 3 Nd at 2.34–2.66 Å
Volume 117.5 Å³ per formula unit, formation energy -579 kcal/mol

### SrNiNdSbO6
Space group F-43m (No. 216), 40 atoms in the conventional cell
Cell: a = 7.855 Å
Sr ×4 at 0.7500 0.7500 0.7500; neighbours 12 O at 2.78 Å
Nd ×4 at 0.2500 0.2500 0.2500; neighbours 12 O at 2.78 Å
Ni ×4 at 0.5000 0.5000 0.5000; neighbours 6 O at 1.99 Å
Sb ×4 at 0.0000 0.5000 0.5000; neighbours 6 O at 1.94 Å
O ×24 at 0.0000 0.5000 0.2535; neighbours 1 Sb at 1.94 Å, 1 Ni at 1.99 Å, 2 Sr at 2.78 Å, 2 Nd at 2.78 Å
Volume 121.1 Å³ per formula unit, formation energy -567 kcal/mol
Same arrangement of atoms: BaCaHfSnO6, NaPrHfZrO6, SrCaTiNbO6, NaBaBiNbO6

### Ni4NdSmO12
Space group Pm (No. 6), 18 atoms in the conventional cell
Cell: a = 5.135 Å, b = 7.223 Å, c = 5.210 Å, β = 90.19 °
Nd ×1 at 0.5081 0.5000 0.4516; neighbours 12 O at 2.21–3.16 Å
Sm ×1 at 0.0092 0.0000 0.0512; neighbours 12 O at 2.22–3.17 Å
Ni ×2 at 0.4970 0.7489 0.9918; neighbours 6 O at 1.85–1.92 Å
Ni ×2 at 0.9968 0.7519 0.5068; neighbours 6 O at 1.85–1.92 Å
O ×2 at 0.7171 0.6959 0.7200; neighbours 2 Ni at 1.85 Å, 1 Nd at 2.26 Å, 1 Sm at 3.17 Å
O ×2 at 0.2976 0.2030 0.2967; neighbours 2 Ni at 1.92 Å, 1 Sm at 2.44 Å, 1 Nd at 2.53 Å
O ×2 at 0.7969 0.2983 0.2032; neighbours 2 Ni at 1.92 Å, 1 Nd at 2.45 Å, 1 Sm at 2.54 Å
O ×2 at 0.2168 0.1953 0.7791; neighbours 2 Ni at 1.85 Å, 1 Sm at 2.27 Å, 1 Nd at 3.16 Å
O ×1 at 0.3889 0.5000 0.0078; neighbours 2 Ni at 1.88 Å, 2 Nd at 2.39–2.96 Å
O ×1 at 0.5803 0.0000 0.9930; neighbours 2 Ni at 1.86 Å, 2 Sm at 2.22–2.95 Å
O ×1 at 0.0812 0.5000 0.5101; neighbours 2 Ni at 1.87 Å, 2 Nd at 2.21–2.96 Å
O ×1 at 0.8878 0.0000 0.4915; neighbours 2 Ni at 1.88 Å, 2 Sm at 2.38–2.98 Å
Volume 193.2 Å³ per formula unit, formation energy -518 kcal/mol

### NdNi2P2
Space group I4/mmm (No. 139), 10 atoms in the conventional cell
Cell: a = 3.929 Å, c = 9.409 Å
Nd ×2 at 0.0000 0.0000 0.0000; neighbours 10 P at 3.02–3.52 Å, 8 Ni at 3.06 Å, 4 Nd at 3.93 Å
Ni ×4 at 0.5000 0.0000 0.2500; neighbours 4 P at 2.29 Å, 4 Ni at 2.78 Å, 4 Nd at 3.06 Å
P ×4 at 0.0000 0.0000 0.3746; neighbours 4 Ni at 2.29 Å, 1 P at 2.36 Å, 5 Nd at 3.02–3.52 Å
Volume 72.6 Å³ per formula unit, formation energy -126 kcal/mol
Same arrangement of atoms: ErRh2Si2, YNi2Ge2, CePd2Ge2, SmPd2Ga2

### Nd6Ni20P13
Space group P-6 (No. 174), 39 atoms in the conventional cell
Cell: a = 12.748 Å, c = 3.795 Å
Nd ×3 at 0.4683 0.2827 0.5000; neighbours 8 P at 2.92–3.72 Å, 10 Ni at 2.96–3.16 Å, 4 Nd at 3.80–3.94 Å
Nd ×3 at 0.1857 0.4670 0.0000; neighbours 8 P at 2.88–3.69 Å, 10 Ni at 2.97–3.57 Å, 4 Nd at 3.80–3.96 Å
Ni ×3 at 0.1934 0.1054 0.5000; neighbours 4 P at 2.14–2.37 Å, 7 Ni at 2.46–2.73 Å, 1 Nd at 3.08 Å
Ni ×1 at 0.6667 0.3333 0.0000; neighbours 3 P at 2.28 Å, 6 Nd at 2.96 Å
Ni ×3 at 0.0691 0.1477 0.0000; neighbours 5 P at 2.28–2.64 Å, 9 Ni at 2.61–2.89 Å, 1 Nd at 3.57 Å
Ni ×1 at 0.3333 0.6667 0.5000; neighbours 3 P at 2.28 Å, 6 Nd at 2.97 Å
Ni ×3 at 0.4369 0.0233 0.5000; neighbours 4 P at 2.28–2.33 Å, 4 Ni at 2.72–2.76 Å, 4 Nd at 3.06–3.13 Å
Ni ×3 at 0.3134 0.0710 0.0000; neighbours 4 P at 2.30–2.34 Å, 5 Ni at 2.61–2.72 Å, 3 Nd at 3.07 Å
Ni ×3 at 0.0234 0.5886 0.0000; neighbours 4 P at 2.28–2.35 Å, 4 Ni at 2.71–2.76 Å, 4 Nd at 3.05–3.14 Å
Ni ×3 at 0.2402 0.3178 0.5000; neighbours 4 P at 2.28–2.34 Å, 5 Ni at 2.46–2.89 Å, 3 Nd at 3.00–3.16 Å
P ×3 at 0.5199 0.1339 0.0000; neighbours 5 Ni at 2.28–2.35 Å, 5 Nd at 2.95–3.67 Å
P ×3 at 0.2743 0.2321 0.0000; neighbours 7 Ni at 2.28–2.37 Å, 3 Nd at 2.92–3.69 Å
P ×3 at 0.1344 0.6140 0.5000; neighbours 5 Ni at 2.28–2.33 Å, 5 Nd at 2.96–3.67 Å
P ×3 at 0.0443 0.2778 0.5000; neighbours 7 Ni at 2.21–2.64 Å, 3 Nd at 2.88–3.72 Å
P ×1 at 0.0000 0.0000 0.5000; neighbours 9 Ni at 2.14–2.50 Å
Volume 534.1 Å³ per formula unit, formation energy -857 kcal/mol
Same arrangement of atoms: Ce6Ni20As13, Sm6Ni20P13

### NdNiP
Space group P6_3/mmc (No. 194), 12 atoms in the conventional cell
Cell: a = 3.966 Å, c = 15.742 Å
Nd ×2 at 0.0000 0.0000 0.0000; neighbours 6 P at 3.01 Å, 6 Ni at 3.03 Å, 8 Nd at 3.94–3.97 Å
Nd ×2 at 0.0000 0.0000 0.7500; neighbours 6 Ni at 3.01 Å, 6 P at 3.03 Å, 8 Nd at 3.94–3.97 Å
Ni ×4 at 0.6667 0.3333 0.8736; neighbours 3 P at 2.29 Å, 6 Nd at 3.01–3.03 Å
P ×4 at 0.6667 0.3333 0.3762; neighbours 3 Ni at 2.29 Å, 6 Nd at 3.01–3.03 Å
Volume 53.6 Å³ per formula unit, formation energy -89 kcal/mol
Same arrangement of atoms: TbNiP, LuNiP, PrNiAs, LaNiAs